## Crystal structures (computed, from a machine-learned potential, ±0.07 eV per atom)

### CuS
Space group Fm-3m (No. 225), 8 atoms in the conventional cell
Cell: a = 4.851 Å
Cu ×4 at 0.0000 0.0000 0.0000; neighbours 6 S at 2.43 Å
S ×4 at 0.0000 0.0000 0.5000; neighbours 6 Cu at 2.43 Å
Volume 28.5 Å³ per formula unit, formation energy -0.31 eV per formula unit
Same arrangement of atoms: CaSe, NiCl, TlI, PmSe

### ThH2P2O8
Space group Pbca (No. 61), 104 atoms in the conventional cell
Cell: a = 8.004 Å, b = 8.887 Å, c = 20.298 Å
Th ×8 at 0.4603 0.8485 0.1236; neighbours 9 O at 2.30–2.87 Å
P ×8 at 0.7792 0.0624 0.0349; neighbours 1 H at 1.39 Å, 3 O at 1.52 Å
P ×8 at 0.0516 0.9572 0.2017; neighbours 1 H at 1.39 Å, 3 O at 1.51 Å
H ×8 at 0.8813 0.9369 0.0266; neighbours 1 P at 1.39 Å
H ×8 at 0.9076 0.8949 0.1746; neighbours 1 P at 1.39 Å
O ×8 at 0.3009 0.1310 0.1062; neighbours 2 Th at 2.84–2.87 Å
O ×8 at 0.7282 0.7151 0.1851; neighbours 1 Th at 2.75 Å
O ×8 at 0.3107 0.9137 0.0305; neighbours 1 P at 1.52 Å, 1 Th at 2.31 Å
O ×8 at 0.6582 0.0252 0.0904; neighbours 1 P at 1.52 Å, 1 Th at 2.33 Å
O ×8 at 0.8919 0.1949 0.0513; neighbours 1 P at 1.52 Å, 1 Th at 2.33 Å
O ×8 at 0.4464 0.6216 0.1796; neighbours 1 P at 1.53 Å, 1 Th at 2.32 Å
O ×8 at 0.1987 0.8715 0.1731; neighbours 1 P at 1.52 Å, 1 Th at 2.33 Å
O ×8 at 0.0385 0.9444 0.2758; neighbours 1 P at 1.51 Å, 1 Th at 2.30 Å
Volume 180.5 Å³ per formula unit, formation energy -22.27 eV per formula unit